# Relaxed crystal structures (calculated, from a machine-learned potential, ±5 kJ/mol per atom)

### Sr2Mg
Space group P-3m1 (No. 164), 6 atoms in the conventional cell
Cell: a = 4.160 Å, c = 17.989 Å
Sr ×2 at 0.3333 0.6667 0.7933; neighbours 3 Mg at 3.62 Å, 9 Sr at 4.16–4.26 Å
Sr ×2 at 0.6667 0.3333 0.5975; neighbours 12 Sr at 4.16–4.26 Å
Mg ×2 at 0.6667 0.3333 0.9441; neighbours 3 Mg at 3.13 Å, 3 Sr at 3.62 Å
Volume 134.8 Å³ per formula unit, formation energy 29 kJ/mol

---

### Sr2Mg
Space group I4/mcm (No. 140), 12 atoms in the conventional cell
Cell: a = 8.637 Å, c = 7.024 Å
Sr ×8 at 0.8339 0.6661 0.5000; neighbours 4 Mg at 3.67 Å, 11 Sr at 4.06–4.56 Å
Mg ×4 at 0.5000 0.5000 0.2500; neighbours 2 Mg at 3.51 Å, 8 Sr at 3.67 Å
Volume 131.0 Å³ per formula unit, formation energy -8 kJ/mol
Same arrangement of atoms: Hf2Ni, Th2Ag, Hf2Al, Th2Au

---

### SrMg
Space group R-3m (No. 166), 6 atoms in the conventional cell
Cell: a = 4.038 Å, c = 16.772 Å
Sr ×3 at 0.0000 0.0000 0.5000; neighbours 6 Mg at 3.64 Å, 6 Sr at 4.04 Å
Mg ×3 at 0.6667 0.3333 0.3333; neighbours 6 Sr at 3.64 Å
Volume 78.9 Å³ per formula unit, formation energy 25 kJ/mol
Same arrangement of atoms: ThHg